Crystal structures (computed, ±1.2 kcal/mol per atom)

### Ca2BiN3
Space group Cmce (No. 64), 48 atoms in the conventional cell
Cell: a = 5.812 Å, b = 11.532 Å, c = 11.590 Å
Ca ×8 at 0.0000 0.9759 0.6476; neighbours 7 N at 2.33–2.95 Å
Ca ×8 at 0.0000 0.6280 0.5787; neighbours 7 N at 2.36–3.04 Å
Bi ×8 at 0.0000 0.7547 0.8455; neighbours 4 N at 2.07–2.12 Å
N ×8 at 0.0000 0.6534 0.9933; neighbours 1 Bi at 2.07 Å, 5 Ca at 2.33–3.04 Å
N ×8 at 0.0000 0.9339 0.8565; neighbours 1 Bi at 2.07 Å, 5 Ca at 2.36–2.95 Å
N ×8 at 0.7500 0.6618 0.7500; neighbours 2 Bi at 2.12 Å, 4 Ca at 2.49–2.85 Å
Volume 97.1 Å³ per formula unit, formation energy -15 kcal/mol

### Ca3Bi3N5
Space group P-1 (No. 2), 22 atoms in the conventional cell
Cell: a = 6.494 Å, b = 7.143 Å, c = 9.235 Å, α = 103.37 °, β = 106.39 °, γ = 100.10 °
Ca ×2 at 0.8038 0.2982 0.9038; neighbours 5 N at 2.34–2.90 Å
Ca ×2 at 0.7548 0.9857 0.5411; neighbours 5 N at 2.36–2.83 Å
Ca ×2 at 0.1745 0.8552 0.7684; neighbours 5 N at 2.41–2.54 Å
Bi ×2 at 0.7676 0.4558 0.5623; neighbours 3 N at 2.23–2.38 Å
Bi ×2 at 0.6835 0.8316 0.8741; neighbours 3 N at 2.20–2.25 Å
Bi ×2 at 0.6943 0.6486 0.2274; neighbours 3 N at 2.10–2.39 Å
N ×2 at 0.0369 0.1540 0.7874; neighbours 1 Bi at 2.10 Å, 3 Ca at 2.34–2.44 Å
N ×2 at 0.9470 0.6926 0.4846; neighbours 3 Bi at 2.25–2.39 Å, 3 Ca at 2.49–2.83 Å
N ×2 at 0.8843 0.6154 0.8200; neighbours 2 Bi at 2.23–2.25 Å, 3 Ca at 2.54–2.63 Å
N ×2 at 0.4977 0.9344 0.6767; neighbours 1 Bi at 2.24 Å, 4 Ca at 2.38–2.90 Å
N ×2 at 0.3883 0.6691 0.9083; neighbours 2 Bi at 2.20 Å, 2 Ca at 2.40 Å
Volume 193.2 Å³ per formula unit, formation energy -3 kcal/mol

### CaBiNO5
Space group P1 (No. 1), 8 atoms in the conventional cell
Cell: a = 3.830 Å, b = 3.944 Å, c = 7.787 Å, α = 77.17 °, β = 76.58 °, γ = 89.34 °
Ca ×1 at 0.7817 0.8263 0.3170; neighbours 7 O at 2.28–2.60 Å
Bi ×1 at 0.1412 0.2040 0.6206; neighbours 4 O at 2.19–2.21 Å
N ×1 at 0.5472 0.4940 0.0078; neighbours 3 O at 1.23–1.27 Å
O ×1 at 0.7107 0.2618 0.4755; neighbours 2 Bi at 2.19 Å, 2 Ca at 2.28–2.31 Å
O ×1 at 0.2045 0.7644 0.4870; neighbours 2 Bi at 2.20–2.21 Å, 2 Ca at 2.28 Å
O ×1 at 0.7648 0.2608 0.0374; neighbours 1 N at 1.25 Å, 1 Ca at 2.47 Å
O ×1 at 0.5147 0.6147 0.8522; neighbours 1 N at 1.23 Å
O ×1 at 0.3662 0.6050 0.1404; neighbours 1 N at 1.27 Å, 2 Ca at 2.59 Å
Volume 111.5 Å³ per formula unit, formation energy -264 kcal/mol

* * *

Crystal structure (±0.03 eV per atom)

NaCa2Bi9Nb8O36
Space group Pm (No. 6), 56 atoms in the conventional cell
Cell: a = 5.440 Å, b = 24.706 Å, c = 5.493 Å, β = 90.55 °
Na ×1 at 0.7362 0.5000 0.2584
Ca ×1 at 0.2434 0.0000 0.2586
Ca ×1 at 0.7572 0.0000 0.7570
Nb ×2 at 0.2417 0.4147 0.2346
Nb ×2 at 0.7422 0.9179 0.2297
Nb ×2 at 0.2551 0.0819 0.7305
Nb ×2 at 0.7420 0.5847 0.7321
Bi ×2 at 0.7230 0.2994 0.2914
Bi ×2 at 0.2213 0.8027 0.2954
Bi ×2 at 0.7738 0.1985 0.7899
Bi ×2 at 0.2752 0.6995 0.7969
Bi ×1 at 0.2183 0.5000 0.7789
O ×1 at 0.1819 0.5000 0.1744
O ×1 at 0.6716 0.0000 0.1776
O ×1 at 0.3312 0.0000 0.6799
O ×1 at 0.8272 0.5000 0.6912
O ×2 at 0.0622 0.4144 0.8997
O ×2 at 0.5583 0.9130 0.8988
O ×2 at 0.4455 0.0867 0.3998
O ×2 at 0.9574 0.5897 0.4128
O ×2 at 0.5432 0.4333 0.9929
O ×2 at 0.0433 0.9377 0.9881
O ×2 at 0.9610 0.0616 0.4875
O ×2 at 0.4675 0.5680 0.4901
O ×2 at 0.0140 0.2491 0.0093
O ×2 at 0.5154 0.7511 0.0111
O ×2 at 0.4860 0.2492 0.5123
O ×2 at 0.9836 0.7517 0.5085
O ×2 at 0.3134 0.3412 0.1966
O ×2 at 0.8237 0.8448 0.2045
O ×2 at 0.1792 0.1552 0.6980
O ×2 at 0.6885 0.6587 0.7161
Volume 738.2 Å³ per formula unit, formation energy -128.53 eV per formula unit